# Relaxed crystal structures (calculated, from a machine-learned potential, ±0.05 eV/atom)

### Er5Ir4Ge10
Space group P4/mbm (No. 127), 38 atoms in the conventional cell
Cell: a = 12.817 Å, c = 4.275 Å
Er ×2 at 0.0000 0.0000 0.0000; neighbours 12 Ge at 2.92–3.31 Å, 4 Ir at 3.16 Å, 2 Er at 4.28 Å
Er ×4 at 0.6734 0.1734 0.5000; neighbours 8 Ge at 2.88–3.08 Å, 4 Ir at 3.08 Å, 5 Er at 3.78–4.28 Å
Er ×4 at 0.8843 0.3843 0.5000; neighbours 10 Ge at 3.23–3.32 Å, 4 Ir at 3.28 Å, 6 Er at 3.78–4.28 Å
Ge ×4 at 0.5668 0.0668 0.0000; neighbours 1 Ge at 2.42 Å, 2 Ir at 2.47 Å, 6 Er at 2.88–3.23 Å
Ge ×8 at 0.1999 0.1641 0.0000; neighbours 2 Ir at 2.43–2.53 Å, 1 Ge at 2.47 Å, 5 Er at 3.00–3.31 Å
Ge ×8 at 0.0055 0.1552 0.5000; neighbours 2 Ir at 2.44 Å, 2 Ge at 2.81 Å, 4 Er at 2.92–3.32 Å
Ir ×8 at 0.0200 0.2460 0.0000; neighbours 5 Ge at 2.43–2.53 Å, 5 Er at 3.08–3.28 Å
Volume 351.2 Å³ per formula unit, formation energy −0.841 eV/atom

---

### ErIrGe2
Space group Immm (No. 71), 32 atoms in the conventional cell
Cell: a = 4.209 Å, b = 8.753 Å, c = 15.925 Å
Er ×4 at 0.5000 0.5000 0.7055; neighbours 9 Ge at 2.90–3.46 Å, 6 Ir at 3.19–3.23 Å, 4 Er at 3.91–4.21 Å
Er ×4 at 0.5000 0.2562 0.5000; neighbours 4 Ir at 3.12 Å, 10 Ge at 3.23–3.33 Å, 6 Er at 3.91–4.49 Å
Ge ×8 at 0.5000 0.8474 0.7015; neighbours 3 Ir at 2.44–2.59 Å, 1 Ge at 2.67 Å, 4 Er at 2.90–3.33 Å
Ge ×4 at 0.0000 0.5000 0.5762; neighbours 1 Ge at 2.43 Å, 2 Ir at 2.45 Å, 6 Er at 2.94–3.23 Å
Ge ×4 at 0.5000 0.5000 0.9226; neighbours 2 Ir at 2.44 Å, 1 Ge at 2.46 Å, 5 Er at 3.31–3.46 Å
Ir ×8 at 0.5000 0.2501 0.8551; neighbours 5 Ge at 2.44–2.59 Å, 5 Er at 3.12–3.23 Å
Volume 73.3 Å³ per formula unit, formation energy −0.856 eV/atom

---

### LaEr4Ge3
Space group P-31m (No. 162), 16 atoms in the conventional cell
Cell: a = 8.441 Å, c = 6.504 Å
La ×2 at 0.3333 0.6667 0.5000; neighbours 6 Ge at 3.15 Å, 8 Er at 3.25–3.68 Å, 3 La at 4.87 Å
Er ×2 at 0.6667 0.3333 0.0000; neighbours 6 Ge at 2.99 Å, 2 La at 3.25 Å, 6 Er at 3.62 Å
Er ×6 at 0.0000 0.7583 0.2387; neighbours 5 Ge at 2.89–3.69 Å, 8 Er at 3.53–3.96 Å, 2 La at 3.68 Å
Ge ×6 at 0.0000 0.3923 0.2279; neighbours 7 Er at 2.89–3.69 Å, 2 La at 3.15 Å
Volume 200.7 Å³ per formula unit, formation energy −0.842 eV/atom

---

### La5Er5Ge6
Space group Amm2 (No. 38), 32 atoms in the conventional cell
Cell: a = 6.474 Å, b = 14.980 Å, c = 8.736 Å
La ×4 at 0.0000 0.8764 0.8755; neighbours 5 Ge at 3.04–3.49 Å, 5 Er at 3.70–3.79 Å, 5 La at 3.70–3.90 Å
La ×2 at 0.5000 0.0000 0.7497; neighbours 5 Ge at 3.03–3.51 Å, 4 Er at 3.69 Å, 6 La at 3.75–3.89 Å
La ×4 at 0.5000 0.1221 0.1245; neighbours 5 Ge at 3.02–3.48 Å, 4 La at 3.66–3.90 Å, 6 Er at 3.71–3.89 Å
Er ×8 at 0.7507 0.8338 0.4989; neighbours 6 Ge at 3.08–3.19 Å, 3 Er at 3.23–3.66 Å, 5 La at 3.69–3.73 Å
Er ×2 at 0.0000 0.0000 0.2537; neighbours 5 Ge at 2.93–3.48 Å, 4 Er at 3.66 Å, 6 La at 3.79–3.89 Å
Ge ×2 at 0.0000 0.0000 0.5935; neighbours 5 Er at 2.97–3.08 Å, 4 La at 3.08–3.51 Å
Ge ×4 at 0.0000 0.1933 0.2025; neighbours 5 Er at 2.93–3.19 Å, 4 La at 3.04–3.48 Å
Ge ×2 at 0.5000 0.0000 0.4002; neighbours 3 La at 3.02–3.05 Å, 6 Er at 3.09–3.48 Å
Ge ×4 at 0.5000 0.3000 0.3011; neighbours 5 La at 3.03–3.49 Å, 4 Er at 3.10–3.14 Å
Volume 423.6 Å³ per formula unit, formation energy −0.820 eV/atom

---

### LiErGe
Space group P-62m (No. 189), 9 atoms in the conventional cell
Cell: a = 6.962 Å, c = 4.195 Å
Li ×3 at 0.2332 0.0000 0.0000; neighbours 4 Ge at 2.65–2.74 Å, 2 Li at 2.81 Å, 6 Er at 3.18–3.31 Å
Er ×3 at 0.0000 0.5765 0.5000; neighbours 5 Ge at 2.95 Å, 6 Li at 3.18–3.31 Å, 6 Er at 3.60–4.20 Å
Ge ×2 at 0.3333 0.6667 0.0000; neighbours 3 Li at 2.74 Å, 6 Er at 2.95 Å
Ge ×1 at 0.0000 0.0000 0.5000; neighbours 6 Li at 2.65 Å, 3 Er at 2.95 Å
Volume 58.7 Å³ per formula unit, formation energy −0.785 eV/atom

---

### MgEr2Ge2
Space group P4/mbm (No. 127), 10 atoms in the conventional cell
Cell: a = 7.155 Å, c = 4.167 Å
Er ×4 at 0.1765 0.6765 0.5000; neighbours 6 Ge at 2.90–3.02 Å, 4 Mg at 3.36 Å, 7 Er at 3.57–4.17 Å
Mg ×2 at 0.5000 0.5000 0.0000; neighbours 4 Ge at 2.83 Å, 8 Er at 3.36 Å
Ge ×4 at 0.3757 0.8757 0.0000; neighbours 1 Ge at 2.51 Å, 2 Mg at 2.83 Å, 6 Er at 2.90–3.02 Å
Volume 106.7 Å³ per formula unit, formation energy −0.862 eV/atom